Crystal structure (calculated, machine-learned potential, ±3 kJ/mol per atom)

### TlCdCu4V3O13
Space group P2_1/m (No. 11), 44 atoms in the conventional cell
Cell: a = 8.379 Å, b = 6.183 Å, c = 10.736 Å, β = 97.45 °
Tl ×2 at 0.4934 0.7500 0.1030; neighbours 8 O at 2.78–3.11 Å
V ×2 at 0.8610 0.7500 0.9930; neighbours 4 O at 1.66–1.89 Å
V ×2 at 0.5331 0.7500 0.7054; neighbours 4 O at 1.67–1.74 Å
V ×2 at 0.8193 0.7500 0.3825; neighbours 4 O at 1.67–1.77 Å
Cd ×2 at 0.1942 0.7500 0.8622; neighbours 6 O at 2.20–2.45 Å
Cu ×4 at 0.1088 0.9991 0.2785; neighbours 4 O at 1.91–2.04 Å
Cu ×2 at 0.1435 0.7500 0.5606; neighbours 5 O at 1.93–2.15 Å
Cu ×2 at 0.3919 0.7500 0.3949; neighbours 5 O at 1.94–2.03 Å
O ×2 at 0.6216 0.7500 0.3882; neighbours 1 V at 1.67 Å, 1 Cu at 1.94 Å, 1 Tl at 3.11 Å
O ×2 at 0.9106 0.7500 0.5350; neighbours 1 V at 1.71 Å, 1 Cu at 1.93 Å
O ×2 at 0.3784 0.7500 0.5807; neighbours 1 V at 1.74 Å, 2 Cu at 1.95–2.01 Å
O ×4 at 0.1260 0.0098 0.6917; neighbours 1 V at 1.77 Å, 2 Cu at 2.04–2.15 Å, 1 Cd at 2.45 Å
O ×2 at 0.1584 0.7500 0.3821; neighbours 4 Cu at 1.91–1.94 Å
O ×2 at 0.0215 0.7500 0.1020; neighbours 1 V at 1.66 Å
O ×2 at 0.9274 0.7500 0.8316; neighbours 1 V at 1.89 Å, 2 Cu at 1.95 Å, 1 Cd at 2.22 Å
O ×4 at 0.7453 0.9687 0.0133; neighbours 1 V at 1.69 Å, 1 Cd at 2.21 Å, 2 Tl at 2.78–2.82 Å
O ×2 at 0.4509 0.7500 0.8387; neighbours 1 V at 1.67 Å, 1 Cd at 2.20 Å, 1 Tl at 2.81 Å
O ×4 at 0.3459 0.4760 0.2933; neighbours 1 V at 1.73 Å, 2 Cu at 1.98–2.03 Å, 1 Tl at 3.04 Å
Volume 275.7 Å³ per formula unit, formation energy -3482 kJ/mol